Lowest-energy products of mixtures of solids, 0 K (computed, machine-learned potential)

Hg2Br2 + SbBr3: no products of lower energy found
MnF4 + 2 Eu ⟶ Mn + 2 EuF2   -13.50 ± 0.14 eV
3 Rb2S + 2 Tb ⟶ 5 Rb + TbS + RbTbS2   -2.26 ± 0.4 eV
Hg2Cl2 + V ⟶ 2 Hg + VCl2   -2.09 ± 0.1 eV
2 PuS2 + Ga ⟶ GaS + Pu2S3   -1.67 ± 0.6 eV
MnO2 + Np2O5: no products of lower energy found
Bi2S3 + 2 Dy ⟶ 2 Bi + Dy2S3   -10.49 ± 0.2 eV
3 DyBr3 + Lu ⟶ 3 DyBr2 + LuBr3   -1.05 ± 0.3 eV

Crystal structures (±5 kJ/mol per atom)

Rb2HgAsBr6
Space group Fm-3m (No. 225), 40 atoms in the conventional cell
Cell: a = 10.918 Å
Rb ×8 at 0.2500 0.7500 0.7500; neighbours 12 Br at 3.86 Å
Hg ×4 at 0.5000 0.5000 0.0000; neighbours 6 Br at 2.82 Å
As ×4 at 0.5000 0.0000 0.0000; neighbours 6 Br at 2.64 Å
Br ×24 at 0.7414 0.0000 0.0000; neighbours 1 As at 2.64 Å, 1 Hg at 2.82 Å, 4 Rb at 3.86 Å
Volume 325.4 Å³ per formula unit, formation energy -988 kJ/mol

KMg14Cr
Space group Amm2 (No. 38), 32 atoms in the conventional cell
Cell: a = 10.443 Å, b = 6.458 Å, c = 11.276 Å
K ×2 at 0.5000 0.5000 0.6742; neighbours 2 Cr at 3.23 Å, 10 Mg at 3.23–3.32 Å
Mg ×2 at 0.0000 0.5000 0.6648; neighbours 12 Mg at 3.13–3.27 Å
Mg ×2 at 0.0000 0.0000 0.6674; neighbours 12 Mg at 3.14–3.30 Å
Mg ×4 at 0.5000 0.7544 0.4240; neighbours 2 Cr at 3.11–3.38 Å, 8 Mg at 3.16–3.33 Å, 2 K at 3.23–3.26 Å
Mg ×4 at 0.0000 0.7450 0.4158; neighbours 12 Mg at 3.09–3.33 Å
Mg ×8 at 0.2435 0.7578 0.5809; neighbours 10 Mg at 3.13–3.33 Å, 1 Cr at 3.23 Å, 1 K at 3.32 Å
Mg ×4 at 0.2356 0.0000 0.3365; neighbours 11 Mg at 3.09–3.33 Å, 1 K at 3.31 Å
Mg ×4 at 0.2636 0.5000 0.3282; neighbours 1 Cr at 3.10 Å, 11 Mg at 3.16–3.33 Å
Cr ×2 at 0.5000 0.0000 0.6617; neighbours 10 Mg at 3.10–3.38 Å, 2 K at 3.23 Å
Volume 380.2 Å³ per formula unit, formation energy 267 kJ/mol

Pd5AlI2
Space group I4/mmm (No. 139), 16 atoms in the conventional cell
Cell: a = 4.028 Å, c = 19.445 Å
Al ×2 at 0.5000 0.5000 0.0000; neighbours 12 Pd at 2.66–2.85 Å
Pd ×8 at 0.0000 0.5000 0.0895; neighbours 2 Al at 2.66 Å, 2 Pd at 2.66 Å, 2 I at 2.72 Å
Pd ×2 at 0.0000 0.0000 0.0000; neighbours 8 Pd at 2.66 Å, 4 Al at 2.85 Å
I ×4 at 0.0000 0.0000 0.1836; neighbours 4 Pd at 2.72 Å
Volume 157.7 Å³ per formula unit, formation energy -344 kJ/mol

PrCo12B6
Space group R-3m (No. 166), 57 atoms in the conventional cell
Cell: a = 9.417 Å, c = 7.411 Å
Pr ×3 at 0.0000 0.0000 0.0000; neighbours 6 B at 3.04 Å, 18 Co at 3.10–3.24 Å
Co ×18 at 0.3667 0.3667 0.5000; neighbours 4 B at 2.03 Å, 7 Co at 2.48–2.53 Å, 2 Pr at 3.24 Å
Co ×18 at 0.1808 0.0904 0.6325; neighbours 3 B at 2.10 Å, 9 Co at 2.46–2.55 Å, 1 Pr at 3.10 Å
B ×18 at 0.7043 0.8522 0.6215; neighbours 7 Co at 2.03–2.11 Å, 1 Pr at 3.04 Å
Volume 189.7 Å³ per formula unit, formation energy -546 kJ/mol

RbVBr3
Space group P-3c1 (No. 165), 30 atoms in the conventional cell
Cell: a = 12.722 Å, c = 6.280 Å
Rb ×6 at 0.0000 0.3328 0.7500; neighbours 12 Br at 3.65–3.97 Å
V ×4 at 0.3333 0.6667 0.5306; neighbours 6 Br at 2.62 Å
V ×2 at 0.0000 0.0000 0.0000; neighbours 6 Br at 2.62 Å
Br ×12 at 0.8314 0.4979 0.7188; neighbours 2 V at 2.62 Å, 4 Rb at 3.65–3.97 Å
Br ×6 at 0.1647 0.0000 0.2500; neighbours 2 V at 2.62 Å, 4 Rb at 3.67–3.80 Å
Volume 146.7 Å³ per formula unit, formation energy -749 kJ/mol

Na2ZnYPS2O12
Space group Cc (No. 9), 228 atoms in the conventional cell
Cell: a = 15.377 Å, b = 8.987 Å, c = 22.406 Å, β = 93.53 °
Na ×4 at 0.3243 0.6750 0.7711; neighbours 7 O at 2.27–2.72 Å
Na ×4 at 0.9770 0.6922 0.4118; neighbours 7 O at 2.40–2.73 Å
Na ×4 at 0.9905 0.6661 0.0855; neighbours 8 O at 2.32–2.76 Å
Na ×4 at 0.4303 0.4717 0.5136; neighbours 6 O at 2.25–2.93 Å
Na ×4 at 0.1576 0.4923 0.1755; neighbours 7 O at 2.32–3.05 Å
Na ×4 at 0.8206 0.5461 0.8348; neighbours 6 O at 2.28–2.80 Å
Y ×4 at 0.0110 0.0233 0.3498; neighbours 6 O at 2.17–2.30 Å
Y ×4 at 0.1609 0.5083 0.0109; neighbours 8 O at 2.19–2.72 Å
Y ×4 at 0.8326 0.4792 0.6724; neighbours 7 O at 2.18–2.43 Å
Zn ×4 at 0.5130 0.4899 0.6512; neighbours 5 O at 1.97–2.25 Å
Zn ×4 at 0.1885 0.5857 0.3155; neighbours 4 O at 1.88–2.14 Å
Zn ×4 at 0.8030 0.3783 0.9805; neighbours 4 O at 1.91–1.98 Å
P ×4 at 0.0102 0.2820 0.7466; neighbours 4 O at 1.53–1.56 Å
P ×4 at 0.3176 0.3865 0.4074; neighbours 4 O at 1.51–1.55 Å
P ×4 at 0.9744 0.3279 0.0730; neighbours 4 O at 1.51–1.56 Å
S ×4 at 0.8573 0.8361 0.7446; neighbours 4 O at 1.45–1.48 Å
S ×4 at 0.6604 0.3499 0.7420; neighbours 4 O at 1.45–1.49 Å
S ×4 at 0.6889 0.3290 0.4230; neighbours 4 O at 1.45–1.48 Å
S ×4 at 0.0224 0.3771 0.4224; neighbours 4 O at 1.45–1.50 Å
S ×4 at 0.8205 0.8125 0.1059; neighbours 4 O at 1.46–1.48 Å
S ×4 at 0.1652 0.8186 0.0802; neighbours 4 O at 1.45–1.49 Å
O ×4 at 0.0219 0.1860 0.6915; neighbours 1 P at 1.53 Å, 1 Zn at 1.98 Å, 1 Na at 2.74 Å
O ×4 at 0.9115 0.8978 0.7004; neighbours 1 S at 1.45 Å, 1 Zn at 2.13 Å
O ×4 at 0.6296 0.3938 0.6812; neighbours 1 S at 1.47 Å, 1 Zn at 2.07 Å
O ×4 at 0.9865 0.8143 0.3010; neighbours 1 P at 1.56 Å, 1 Y at 2.19 Å, 2 Na at 2.54–2.73 Å
O ×4 at 0.6065 0.5788 0.2857; neighbours 1 S at 1.47 Å, 1 Y at 2.17 Å
O ×4 at 0.8998 0.1473 0.3052; neighbours 1 S at 1.48 Å, 1 Y at 2.23 Å
O ×4 at 0.2128 0.7701 0.3644; neighbours 1 S at 1.48 Å, 1 Zn at 2.01 Å, 1 Na at 2.46 Å
O ×4 at 0.0887 0.4965 0.4142; neighbours 1 S at 1.50 Å, 1 Y at 2.37 Å, 1 Na at 2.46 Å
O ×4 at 0.2659 0.4447 0.3526; neighbours 1 P at 1.51 Å, 1 Zn at 1.90 Å, 1 Na at 2.35 Å
O ×4 at 0.1934 0.2836 0.9692; neighbours 1 S at 1.45 Å, 1 Y at 2.29 Å
O ×4 at 0.2816 0.5688 0.9667; neighbours 1 P at 1.52 Å, 1 Y at 2.23 Å, 1 Na at 2.48 Å
O ×4 at 0.0297 0.6543 0.9872; neighbours 1 S at 1.48 Å, 1 Na at 2.32 Å, 1 Y at 2.44 Å
O ×4 at 0.8144 0.6614 0.0799; neighbours 1 S at 1.48 Å, 1 Y at 2.43 Å, 1 Na at 2.70 Å
O ×4 at 0.6994 0.3027 0.0195; neighbours 1 S at 1.49 Å, 1 Zn at 1.98 Å, 1 Y at 2.72 Å
O ×4 at 0.9178 0.3325 0.0130; neighbours 1 P at 1.56 Å, 1 Zn at 1.91 Å, 2 Na at 2.51–2.74 Å
O ×4 at 0.8159 0.2103 0.6707; neighbours 1 S at 1.47 Å, 2 Na at 2.27–3.05 Å, 1 Y at 2.43 Å
O ×4 at 0.9343 0.5709 0.6193; neighbours 1 P at 1.54 Å, 1 Y at 2.18 Å, 1 Na at 2.44 Å
O ×4 at 0.7334 0.6257 0.6220; neighbours 1 S at 1.45 Å, 1 Y at 2.26 Å
O ×4 at 0.9038 0.1216 0.5913; neighbours 1 S at 1.47 Å, 2 Na at 2.26–2.34 Å
O ×4 at 0.9810 0.8337 0.5919; neighbours 1 P at 1.51 Å, 1 Zn at 1.97 Å, 1 Na at 2.25 Å
O ×4 at 0.0873 0.0896 0.5773; neighbours 1 S at 1.45 Å, 1 Zn at 2.25 Å, 2 Na at 2.67–2.93 Å
O ×4 at 0.0985 0.8870 0.4162; neighbours 1 S at 1.48 Å, 1 Y at 2.30 Å, 1 Na at 2.56 Å
O ×4 at 0.0465 0.2432 0.3902; neighbours 1 S at 1.46 Å, 1 Y at 2.23 Å
O ×4 at 0.4132 0.4428 0.4100; neighbours 1 P at 1.55 Å, 1 Y at 2.20 Å, 2 Na at 2.33–2.46 Å
O ×4 at 0.0934 0.6275 0.2612; neighbours 1 P at 1.53 Å, 1 Zn at 1.88 Å, 1 Na at 2.52 Å
O ×4 at 0.1617 0.3105 0.2488; neighbours 1 S at 1.45 Å, 2 Na at 2.32–2.52 Å
O ×4 at 0.2730 0.5841 0.2430; neighbours 1 S at 1.48 Å, 1 Zn at 2.14 Å, 2 Na at 2.41–2.53 Å
O ×4 at 0.2491 0.4110 0.0853; neighbours 1 S at 1.46 Å, 1 Y at 2.26 Å, 1 Na at 2.63 Å
O ×4 at 0.1425 0.6633 0.0962; neighbours 1 S at 1.49 Å, 2 Na at 2.33 Å, 1 Y at 2.40 Å
O ×4 at 0.0636 0.3936 0.0614; neighbours 1 P at 1.53 Å, 1 Y at 2.19 Å, 2 Na at 2.76–2.99 Å
O ×4 at 0.7506 0.5507 0.9370; neighbours 1 S at 1.46 Å, 1 Zn at 1.98 Å, 1 Na at 2.59 Å
O ×4 at 0.8215 0.2844 0.9022; neighbours 1 P at 1.54 Å, 1 Zn at 1.98 Å, 2 Na at 2.40–2.80 Å
O ×4 at 0.9372 0.5676 0.9021; neighbours 1 S at 1.45 Å, 2 Na at 2.28–2.42 Å
O ×4 at 0.9340 0.3901 0.7352; neighbours 1 P at 1.53 Å, 1 Y at 2.19 Å, 1 Na at 2.72 Å
O ×4 at 0.8403 0.6763 0.7361; neighbours 1 S at 1.47 Å, 1 Y at 2.27 Å, 1 Na at 2.54 Å
O ×4 at 0.7506 0.4091 0.7535; neighbours 1 S at 1.49 Å, 1 Y at 2.36 Å, 2 Na at 2.40 Å
Volume 257.6 Å³ per formula unit, formation energy -4286 kJ/mol

Bond lengths by coordination number

bond: Hg–Br, Hg–Br
neighbours: 4, 6
average length, median (Å): 2.61, 2.84
average length, middle 80% (Å): 2.60–2.67, 2.75–2.94
crystals: 12, 32
example: Cs2HgBr4, Cs2HgAsBr6

R2HgAlBr6, R = K, Rb and Cs, space group Fm-3m (No. 225) (±0.7 kcal/mol per atom)

| compound | a (Å) | R–Br distance (Å) | formation energy from the elements (kcal/mol) |
| --- | --- | --- | --- |
| K2HgAlBr6 | 10.764 | 3.81 | -294 |
| Rb2HgAlBr6 | 10.796 | 3.82 | -307 |
| Cs2HgAlBr6 | 10.863 | 3.85 | -322 |

Polymorphs of HgBrCl (±0.5 kcal/mol)

1) Pnma, 86.7 Å³ per formula unit, energy above the lowest 0.1 kcal/mol; a = 13.281 Å, b = 6.368 Å, c = 4.100 Å
   Hg (0.854, 0.750, 0.447): 2 Cl at 2.29–3.16 Å, 4 Br at 2.42–3.37 Å
   Br (0.704, 0.750, 0.110): 4 Hg at 2.42–3.37 Å
   Cl (0.986, 0.750, 0.808): 2 Hg at 2.29–3.16 Å

2) P2_12_12_1, 87.5 Å³ per formula unit, energy above the lowest 0.0 kcal/mol; a = 4.093 Å, b = 6.655 Å, c = 12.857 Å
   Hg (0.950, 0.912, 0.872): 2 Cl at 2.31–3.18 Å, 3 Br at 2.41–3.30 Å
   Br (0.194, 0.157, 0.226): 3 Hg at 2.41–3.30 Å
   Cl (0.607, 0.993, 0.007): 2 Hg at 2.31–3.18 Å

Polymorphs of CuHgSBr (±0.6 kcal/mol)

1) Pbam, 93.2 Å³ per formula unit, relative energy 0.0 kcal/mol; a = 10.012 Å, b = 18.148 Å, c = 4.103 Å
   Cu: 2 S at 2.26–2.28 Å, 1 to 2 Br at 2.40–2.58 Å
   Hg: 2 S at 2.37–2.39 Å, 2 to 4 Br at 3.04–3.46 Å
   S: 2 Cu at 2.26–2.28 Å, 2 Hg at 2.37–2.39 Å
   Br: 1 to 2 Cu at 2.40–2.58 Å, 2 to 4 Hg at 3.04–3.46 Å

2) Pbam, 94.3 Å³ per formula unit, relative energy 0.4 kcal/mol; a = 9.923 Å, b = 18.412 Å, c = 4.128 Å
   Cu: 2 S at 2.27 Å, 2 Br at 2.44–2.83 Å
   Hg: 2 S at 2.36 Å, 2 to 4 Br at 3.03–3.26 Å
   S: 2 Cu at 2.27 Å, 2 Hg at 2.36 Å
   Br: 2 Cu at 2.44–2.83 Å, 2 to 4 Hg at 3.03–3.26 Å

3) Pmma, 94.2 Å³ per formula unit, relative energy 0.4 kcal/mol; a = 9.956 Å, b = 4.126 Å, c = 9.175 Å
   Cu: 2 S at 2.27 Å, 2 Br at 2.44–2.80 Å
   Hg: 2 S at 2.36 Å, 2 to 4 Br at 3.03–3.26 Å
   S: 2 Cu at 2.27 Å, 2 Hg at 2.36 Å
   Br: 2 Cu at 2.44–2.80 Å, 2 to 4 Hg at 3.03–3.26 Å

Lowest-energy products of mixtures of solids, 0 K

HgBr2 + KBr: no products of lower energy found

CoF2 + AuF3: no products of lower energy found

BeI2 + PI3: no products of lower energy found

Nd2Se3 + Ag: no products of lower energy found

K2HgTBr6, T = Al, In and Tl, space group Fm-3m (No. 225) (±0.7 kcal/mol per atom)

| compound | a (Å) | T–Br distance (Å) | formation energy from the elements (kcal/mol) |
| --- | --- | --- | --- |
| K2HgAlBr6 | 10.764 | 2.50 | -294 |
| K2HgInBr6 | 11.018 | 2.68 | -270 |
| K2HgTlBr6 | 11.099 | 2.81 | -245 |